Relaxed crystal structures (computed, machine-learned potential, ±0.05 eV per atom)

### Hf5CoP3
Space group Pnma (No. 62), 36 atoms in the conventional cell
Cell: a = 16.919 Å, b = 3.582 Å, c = 10.111 Å
Hf ×4 at 0.9768 0.2500 0.1214; neighbours 5 P at 2.64–2.68 Å, 1 Co at 2.71 Å, 10 Hf at 3.14–3.62 Å
Hf ×4 at 0.5765 0.2500 0.0614; neighbours 4 P at 2.64–2.77 Å, 3 Co at 2.67–2.87 Å, 10 Hf at 3.22–3.62 Å
Hf ×4 at 0.7714 0.2500 0.4871; neighbours 4 P at 2.64–3.17 Å, 1 Co at 2.68 Å, 10 Hf at 3.13–3.71 Å
Hf ×4 at 0.8687 0.2500 0.8160; neighbours 5 P at 2.64–2.71 Å, 11 Hf at 3.23–3.71 Å
Hf ×4 at 0.6688 0.2500 0.7532; neighbours 2 Co at 2.53 Å, 4 P at 2.65–2.76 Å, 9 Hf at 3.13–3.58 Å
Co ×4 at 0.9123 0.2500 0.3669; neighbours 2 P at 2.30 Å, 7 Hf at 2.53–2.87 Å
P ×4 at 0.5096 0.2500 0.8114; neighbours 2 Co at 2.30 Å, 7 Hf at 2.64–2.77 Å
P ×4 at 0.6160 0.2500 0.5061; neighbours 7 Hf at 2.64–2.68 Å
P ×4 at 0.7181 0.2500 0.1867; neighbours 8 Hf at 2.66–3.17 Å
Volume 153.2 Å³ per formula unit, formation energy -10.59 eV per formula unit

### Hf20Co5P11
Space group Pm (No. 6), 36 atoms in the conventional cell
Cell: a = 10.154 Å, b = 3.569 Å, c = 16.941 Å, β = 90.20 °
Hf ×1 at 0.0185 0.0000 0.7701; neighbours 4 P at 2.64–3.13 Å, 1 Co at 2.68 Å, 10 Hf at 3.14–3.80 Å
Hf ×1 at 0.4857 0.0000 0.2710; neighbours 4 P at 2.64–3.19 Å, 1 Co at 2.69 Å, 10 Hf at 3.14–3.72 Å
Hf ×1 at 0.9852 0.5000 0.2289; neighbours 4 P at 2.63–3.19 Å, 1 Co at 2.66 Å, 10 Hf at 3.14–3.72 Å
Hf ×1 at 0.5149 0.5000 0.7321; neighbours 2 Co at 2.64–2.74 Å, 3 P at 2.73–3.22 Å, 10 Hf at 3.16–3.77 Å
Hf ×1 at 0.3791 0.0000 0.9737; neighbours 3 Co at 2.60–2.69 Å, 3 P at 2.67–2.71 Å, 10 Hf at 3.15–3.69 Å
Hf ×1 at 0.1211 0.0000 0.4763; neighbours 5 P at 2.64–2.68 Å, 1 Co at 2.72 Å, 10 Hf at 3.14–3.66 Å
Hf ×1 at 0.6212 0.5000 0.0227; neighbours 2 Co at 2.61–2.71 Å, 4 P at 2.64–2.67 Å, 10 Hf at 3.15–3.66 Å
Hf ×1 at 0.8784 0.5000 0.5227; neighbours 5 P at 2.63–2.68 Å, 1 Co at 2.72 Å, 10 Hf at 3.14–3.64 Å
Hf ×1 at 0.7483 0.0000 0.6687; neighbours 2 Co at 2.54 Å, 4 P at 2.66–2.77 Å, 9 Hf at 3.16–3.57 Å
Hf ×1 at 0.7514 0.0000 0.1691; neighbours 2 Co at 2.52 Å, 4 P at 2.68–2.78 Å, 9 Hf at 3.14–3.57 Å
Hf ×1 at 0.2519 0.5000 0.3313; neighbours 2 Co at 2.53 Å, 4 P at 2.66–2.77 Å, 9 Hf at 3.14–3.57 Å
Hf ×1 at 0.2513 0.5000 0.8317; neighbours 3 Co at 2.55–2.67 Å, 3 P at 2.72–2.80 Å, 9 Hf at 3.14–3.57 Å
Hf ×1 at 0.4405 0.0000 0.5767; neighbours 4 P at 2.65–2.77 Å, 3 Co at 2.66–2.88 Å, 10 Hf at 3.27–3.66 Å
Hf ×1 at 0.0592 0.0000 0.0770; neighbours 4 P at 2.63–2.76 Å, 3 Co at 2.67–2.88 Å, 10 Hf at 3.22–3.69 Å
Hf ×1 at 0.5603 0.5000 0.4233; neighbours 4 P at 2.64–2.78 Å, 3 Co at 2.66–2.87 Å, 10 Hf at 3.22–3.64 Å
Hf ×1 at 0.9413 0.5000 0.9242; neighbours 4 P at 2.64–2.74 Å, 3 Co at 2.65–2.90 Å, 10 Hf at 3.26–3.66 Å
Hf ×1 at 0.6808 0.0000 0.8666; neighbours 2 Co at 2.60 Å, 3 P at 2.70–2.75 Å, 11 Hf at 3.25–3.80 Å
Hf ×1 at 0.8148 0.0000 0.3685; neighbours 5 P at 2.64–2.71 Å, 11 Hf at 3.23–3.72 Å
Hf ×1 at 0.3139 0.5000 0.1325; neighbours 5 P at 2.63–2.70 Å, 11 Hf at 3.28–3.72 Å
Hf ×1 at 0.1845 0.5000 0.6301; neighbours 5 P at 2.64–2.69 Å, 11 Hf at 3.22–3.77 Å
Co ×1 at 0.1336 0.0000 0.9129; neighbours 2 P at 2.30 Å, 7 Hf at 2.55–2.88 Å
Co ×1 at 0.3662 0.0000 0.4122; neighbours 2 P at 2.29 Å, 7 Hf at 2.53–2.88 Å
Co ×1 at 0.8642 0.5000 0.0891; neighbours 2 P at 2.30 Å, 7 Hf at 2.52–2.90 Å
Co ×1 at 0.6335 0.5000 0.5870; neighbours 2 P at 2.29 Å, 7 Hf at 2.54–2.87 Å
Co ×1 at 0.4972 0.5000 0.8873; neighbours 7 Hf at 2.60–2.67 Å
P ×1 at 0.6887 0.0000 0.5091; neighbours 2 Co at 2.29 Å, 7 Hf at 2.63–2.77 Å
P ×1 at 0.8119 0.0000 0.0089; neighbours 2 Co at 2.30 Å, 7 Hf at 2.64–2.78 Å
P ×1 at 0.3114 0.5000 0.4907; neighbours 2 Co at 2.29 Å, 7 Hf at 2.64–2.78 Å
P ×1 at 0.1868 0.5000 0.9926; neighbours 2 Co at 2.30 Å, 7 Hf at 2.63–2.80 Å
P ×1 at 0.3127 0.0000 0.7161; neighbours 8 Hf at 2.64–3.13 Å
P ×1 at 0.1839 0.0000 0.2182; neighbours 8 Hf at 2.65–3.19 Å
P ×1 at 0.6844 0.5000 0.2822; neighbours 8 Hf at 2.66–3.19 Å
P ×1 at 0.8215 0.5000 0.7816; neighbours 8 Hf at 2.69–3.22 Å
P ×1 at 0.9945 0.0000 0.6152; neighbours 7 Hf at 2.64–2.68 Å
P ×1 at 0.5024 0.0000 0.1158; neighbours 7 Hf at 2.63–2.71 Å
P ×1 at 0.0050 0.5000 0.3839; neighbours 7 Hf at 2.63–2.68 Å
Volume 613.9 Å³ per formula unit, formation energy -38.93 eV per formula unit

### Hf2ReCo
Space group Fm-3m (No. 225), 16 atoms in the conventional cell
Cell: a = 6.416 Å
Hf ×8 at 0.2500 0.7500 0.2500; neighbours 4 Re at 2.78 Å, 4 Co at 2.78 Å, 6 Hf at 3.21 Å
Co ×4 at 0.5000 0.0000 0.5000; neighbours 8 Hf at 2.78 Å, 6 Re at 3.21 Å
Re ×4 at 0.0000 0.0000 0.5000; neighbours 8 Hf at 2.78 Å, 6 Co at 3.21 Å
Volume 66.0 Å³ per formula unit, formation energy -1.63 eV per formula unit

### CoHf3S6
Space group R-3 (No. 148), 30 atoms in the conventional cell
Cell: a = 6.165 Å, c = 17.264 Å
Hf ×3 at 0.0000 0.0000 0.0000; neighbours 6 S at 2.54 Å
Hf ×6 at 0.6667 0.3333 0.0041; neighbours 6 S at 2.53–2.56 Å
Co ×3 at 0.3333 0.6667 0.1667; neighbours 6 S at 2.45 Å
S ×18 at 0.0068 0.6705 0.0871; neighbours 1 Co at 2.45 Å, 3 Hf at 2.53–2.56 Å
Volume 189.4 Å³ per formula unit, formation energy -15.53 eV per formula unit

### HfCoSb
Space group F-43m (No. 216), 12 atoms in the conventional cell
Cell: a = 6.248 Å
Hf ×4 at 0.0000 0.0000 0.0000; neighbours 4 Sb at 2.71 Å, 6 Co at 3.12 Å
Co ×4 at 0.0000 0.5000 0.0000; neighbours 4 Sb at 2.71 Å, 6 Hf at 3.12 Å
Sb ×4 at 0.7500 0.7500 0.7500; neighbours 4 Co at 2.71 Å, 4 Hf at 2.71 Å
Volume 61.0 Å³ per formula unit, formation energy 0.38 eV per formula unit

### HfCo2Sb
Space group I4/mmm (No. 139), 8 atoms in the conventional cell
Cell: a = 4.242 Å, c = 6.609 Å
Hf ×2 at 0.5000 0.5000 0.0000; neighbours 8 Co at 2.69 Å, 6 Sb at 3.00–3.30 Å, 4 Hf at 4.24 Å
Co ×4 at 0.5000 0.0000 0.7500; neighbours 4 Sb at 2.69 Å, 4 Hf at 2.69 Å, 6 Co at 3.00–3.30 Å
Sb ×2 at 0.0000 0.0000 0.0000; neighbours 8 Co at 2.69 Å, 6 Hf at 3.00–3.30 Å
Volume 59.5 Å³ per formula unit, formation energy -1.49 eV per formula unit

### HfZrCo2Sb2
Space group P3m1 (No. 156), 6 atoms in the conventional cell
Cell: a = 4.401 Å, c = 7.106 Å
Hf ×1 at 0.6667 0.3333 0.9992; neighbours 4 Co at 2.48–2.73 Å, 3 Sb at 2.89 Å, 3 Zr at 3.12 Å
Zr ×1 at 0.3333 0.6667 0.7441; neighbours 6 Co at 2.63–3.78 Å, 4 Sb at 2.97–3.18 Å, 3 Hf at 3.12 Å
Co ×1 at 0.6667 0.3333 0.6499; neighbours 1 Hf at 2.48 Å, 3 Zr at 2.63 Å, 3 Sb at 2.69 Å
Co ×1 at 0.0000 0.0000 0.1378; neighbours 4 Sb at 2.57–2.77 Å, 3 Hf at 2.73 Å, 3 Zr at 3.78 Å
Sb ×1 at 0.3333 0.6667 0.1917; neighbours 3 Co at 2.57 Å, 3 Hf at 2.89 Å, 1 Zr at 3.18 Å
Sb ×1 at 0.0000 0.0000 0.5273; neighbours 4 Co at 2.69–2.77 Å, 3 Zr at 2.97 Å
Volume 119.2 Å³ per formula unit, formation energy -1.57 eV per formula unit

### ScHfCo2
Space group Fm-3m (No. 225), 16 atoms in the conventional cell
Cell: a = 6.285 Å
Hf ×4 at 0.0000 0.5000 0.5000; neighbours 8 Co at 2.72 Å, 6 Sc at 3.14 Å
Sc ×4 at 0.0000 0.5000 0.0000; neighbours 8 Co at 2.72 Å, 6 Hf at 3.14 Å
Co ×8 at 0.2500 0.7500 0.7500; neighbours 4 Sc at 2.72 Å, 4 Hf at 2.72 Å, 6 Co at 3.14 Å
Volume 62.1 Å³ per formula unit, formation energy -1.69 eV per formula unit